## Ternary oxides from RuO2 and oxides of the lanthanides (calculated, machine-learned potential, ±4 kcal/mol)

| element | reaction | reaction energy per formula unit formed (kcal/mol) | change in volume (%) |
| --- | --- | --- | --- |
| Pr | Pr2O3 + 2 RuO2 ⟶ Pr2Ru2O7 | -10 | -6.4 |
| Nd | Nd2O3 + 2 RuO2 ⟶ Nd2Ru2O7 | -11 | -6.2 |
| Sm | Sm2O3 + 2 RuO2 ⟶ Sm2Ru2O7 | -12 | -5.8 |
| Eu | Eu2O3 + 2 RuO2 ⟶ Eu2Ru2O7 | -7 | -5.5 |
| Gd | Gd2O3 + 2 RuO2 ⟶ Gd2Ru2O7 | -11 | -5.4 |
| Tb | Tb2O3 + 2 RuO2 ⟶ Tb2Ru2O7 | -11 | -5.2 |
| Dy | Dy2O3 + 2 RuO2 ⟶ Dy2Ru2O7 | -10 | -5.0 |
| Ho | Ho2O3 + 2 RuO2 ⟶ Ho2Ru2O7 | -8 | -4.8 |
| Er | Er2O3 + 2 RuO2 ⟶ Er2Ru2O7 | -7 | -4.8 |
| Tm | Tm2O3 + 2 RuO2 ⟶ Tm2Ru2O7 | -5 | -4.7 |
| Lu | Lu2O3 + 2 RuO2 ⟶ Lu2Ru2O7 | 1 | -4.1 |